# Relaxed crystal structures (calculated, ±3 kJ/mol per atom)

BaCaNb4O12
Space group Cm (No. 8), 36 atoms in the conventional cell
Cell: a = 8.116 Å, b = 7.784 Å, c = 7.891 Å, β = 90.33 °
Ba ×2 at 0.5027 0.0000 0.9971; neighbours 12 O at 2.63–2.99 Å
Ca ×2 at 0.0503 0.0000 0.4910; neighbours 8 O at 2.41–2.71 Å
Nb ×4 at 0.2676 0.7453 0.2451; neighbours 6 O at 1.83–2.25 Å
Nb ×4 at 0.2667 0.7462 0.7382; neighbours 6 O at 1.83–2.24 Å
O ×4 at 0.4922 0.2750 0.2612; neighbours 2 Nb at 1.83–2.25 Å, 1 Ca at 2.56 Å, 1 Ba at 2.99 Å
O ×4 at 0.4915 0.2713 0.7424; neighbours 2 Nb at 1.83–2.24 Å, 1 Ca at 2.71 Å, 1 Ba at 2.92 Å
O ×2 at 0.2536 0.0000 0.7526; neighbours 2 Nb at 1.98 Å, 1 Ca at 2.64 Å, 1 Ba at 2.79 Å
O ×2 at 0.2574 0.0000 0.2598; neighbours 2 Nb at 1.99 Å, 1 Ca at 2.49 Å, 1 Ba at 2.88 Å
O ×2 at 0.7184 0.0000 0.2609; neighbours 2 Nb at 1.95 Å, 1 Ba at 2.71 Å
O ×2 at 0.7213 0.0000 0.7517; neighbours 2 Nb at 1.95 Å, 1 Ba at 2.63 Å
O ×4 at 0.7457 0.2490 0.0043; neighbours 2 Nb at 1.91–2.11 Å, 2 Ba at 2.77–2.86 Å
O ×4 at 0.7349 0.2577 0.5021; neighbours 2 Nb at 1.88–2.05 Å, 1 Ca at 2.41 Å
Volume 249.2 Å³ per formula unit, formation energy -5217 kJ/mol

BaCaSmNbO6
Space group F-43m (No. 216), 40 atoms in the conventional cell
Cell: a = 8.435 Å
Ba ×4 at 0.5000 0.5000 0.0000; neighbours 12 O at 2.99 Å
Ca ×4 at 0.5000 0.5000 0.5000; neighbours 12 O at 2.99 Å
Sm ×4 at 0.7500 0.7500 0.7500; neighbours 6 O at 2.24 Å
Nb ×4 at 0.7500 0.2500 0.7500; neighbours 6 O at 1.97 Å
O ×24 at 0.4840 0.7500 0.7500; neighbours 1 Nb at 1.97 Å, 1 Sm at 2.24 Å, 2 Ca at 2.99 Å, 2 Ba at 2.99 Å
Volume 150.0 Å³ per formula unit, formation energy -3115 kJ/mol